## Crystal structures (computed, ±0.7 kcal/mol per atom)

MnV5P6O24
Space group P1 (No. 1), 36 atoms in the conventional cell
Cell: a = 8.256 Å, b = 8.258 Å, c = 8.362 Å, α = 62.05 °, β = 61.96 °, γ = 62.36 °
Mn ×1 at 0.1487 0.1499 0.1480
V ×1 at 0.0011 0.0022 0.0003
V ×1 at 0.6491 0.6467 0.6443
V ×1 at 0.5005 0.5014 0.5033
V ×1 at 0.8565 0.8593 0.8602
V ×1 at 0.3579 0.3542 0.3572
P ×1 at 0.9473 0.2489 0.5508
P ×1 at 0.5506 0.9469 0.2508
P ×1 at 0.2501 0.5516 0.9468
P ×1 at 0.7468 0.4563 0.0456
P ×1 at 0.4569 0.0469 0.7487
P ×1 at 0.0487 0.7494 0.4542
O ×1 at 0.4976 0.1065 0.3238
O ×1 at 0.3174 0.4987 0.1078
O ×1 at 0.1082 0.3201 0.5031
O ×1 at 0.9348 0.0951 0.7534
O ×1 at 0.9677 0.1820 0.4040
O ×1 at 0.7427 0.4076 0.5782
O ×1 at 0.7557 0.9377 0.0990
O ×1 at 0.5767 0.7423 0.4100
O ×1 at 0.8201 0.6110 0.0090
O ×1 at 0.4113 0.5793 0.7435
O ×1 at 0.8947 0.2550 0.0497
O ×1 at 0.6081 0.0062 0.8259
O ×1 at 0.4049 0.9641 0.1831
O ×1 at 0.0974 0.7574 0.9332
O ×1 at 0.5912 0.4390 0.2479
O ×1 at 0.1811 0.4068 0.9604
O ×1 at 0.4433 0.2508 0.5944
O ×1 at 0.2547 0.0492 0.8949
O ×1 at 0.2515 0.5927 0.4389
O ×1 at 0.0045 0.8191 0.6098
O ×1 at 0.0507 0.8959 0.2559
O ×1 at 0.8906 0.6618 0.5118
O ×1 at 0.6636 0.5160 0.8897
O ×1 at 0.5172 0.8920 0.6625
Volume 422.3 Å³ per formula unit, formation energy -2077 kcal/mol

Mn7VP12O48
Space group P1 (No. 1), 68 atoms in the conventional cell
Cell: a = 8.035 Å, b = 8.339 Å, c = 11.232 Å, α = 89.18 °, β = 89.54 °, γ = 89.91 °
Mn: neighbours 6 O at 1.81–2.00 Å
V: neighbours 6 O at 1.80–1.87 Å
P: neighbours 4 O at 1.50–1.60 Å
O: neighbours 1 P at 1.50–1.60 Å, 0 to 1 Mn at 1.81–2.00 Å, 0 to 1 V at 1.80–1.87 Å
Volume 752.5 Å³ per formula unit, formation energy -3260 kcal/mol

MnV2P3O12
Space group P-1 (No. 2), 36 atoms in the conventional cell
Cell: a = 8.457 Å, b = 8.475 Å, c = 8.483 Å, α = 119.80 °, β = 90.08 °, γ = 119.82 °
Mn ×1 at 0.0000 0.0000 0.0000
Mn ×1 at 0.5000 0.0000 0.5000
V ×2 at 0.8568 0.2816 0.1410
V ×2 at 0.6455 0.7103 0.3554
P ×2 at 0.5410 0.7896 0.7481
P ×2 at 0.2513 0.5022 0.0424
P ×2 at 0.9575 0.2080 0.4595
O ×2 at 0.5044 0.4378 0.3188
O ×2 at 0.8812 0.8160 0.4988
O ×2 at 0.7347 0.9608 0.9108
O ×2 at 0.6832 0.6144 0.1193
O ×2 at 0.3824 0.8140 0.8065
O ×2 at 0.5622 0.8205 0.5827
O ×2 at 0.0869 0.3175 0.0514
O ×2 at 0.4167 0.6735 0.2375
O ×2 at 0.0093 0.5792 0.3810
O ×2 at 0.7611 0.0180 0.4341
O ×2 at 0.0517 0.8208 0.7345
O ×2 at 0.8039 0.3697 0.9890
Volume 216.1 Å³ per formula unit, formation energy -1051 kcal/mol

Mn2VPO7
Space group Cm (No. 8), 22 atoms in the conventional cell
Cell: a = 6.672 Å, b = 8.590 Å, c = 4.722 Å, β = 102.93 °
Mn ×4 at 0.3742 0.3072 0.7209
V ×2 at 0.1532 0.0000 0.3114
P ×2 at 0.6067 0.0000 0.1276
O ×2 at 0.7783 0.0000 0.4047
O ×2 at 0.9977 0.0000 0.9755
O ×2 at 0.4038 0.0000 0.2378
O ×4 at 0.6383 0.6635 0.5054
O ×4 at 0.6099 0.8530 0.9453
Volume 131.9 Å³ per formula unit, formation energy -618 kcal/mol

Mn3VP4O16
Space group P1 (No. 1), 24 atoms in the conventional cell
Cell: a = 4.759 Å, b = 5.823 Å, c = 9.703 Å, α = 89.45 °, β = 89.29 °, γ = 90.00 °
Mn ×1 at 0.9265 0.5045 0.2833
Mn ×1 at 0.5658 0.4991 0.7781
Mn ×1 at 0.4215 0.9944 0.2219
V ×1 at 0.0673 0.0001 0.7190
P ×1 at 0.8849 0.0100 0.4081
P ×1 at 0.6352 0.9969 0.9064
P ×1 at 0.3904 0.4906 0.0995
P ×1 at 0.0868 0.5029 0.5842
O ×1 at 0.8286 0.0013 0.5646
O ×1 at 0.7322 0.8124 0.3351
O ×1 at 0.7464 0.2236 0.3440
O ×1 at 0.7756 0.5033 0.5993
O ×1 at 0.7055 0.4994 0.1269
O ×1 at 0.7997 0.7999 0.8339
O ×1 at 0.7998 0.1968 0.8343
O ×1 at 0.6597 0.9930 0.0617
O ×1 at 0.3371 0.4988 0.9484
O ×1 at 0.2490 0.2773 0.1687
O ×1 at 0.2348 0.6891 0.1757
O ×1 at 0.3270 0.9983 0.8675
O ×1 at 0.2015 0.0002 0.3838
O ×1 at 0.2233 0.2893 0.6606
O ×1 at 0.2243 0.7131 0.6611
O ×1 at 0.1770 0.5059 0.4339
Volume 268.9 Å³ per formula unit, formation energy -1322 kcal/mol

MnVP2O8
Space group P2_1/m (No. 11), 24 atoms in the conventional cell
Cell: a = 4.769 Å, b = 5.767 Å, c = 9.881 Å, β = 91.31 °
Mn ×2 at 0.0591 0.7500 0.2251
V ×2 at 0.5696 0.2500 0.2838
P ×2 at 0.5904 0.7500 0.4185
P ×2 at 0.1384 0.2500 0.1014
O ×2 at 0.3152 0.2500 0.4326
O ×2 at 0.2797 0.7500 0.4037
O ×2 at 0.8312 0.2500 0.1425
O ×2 at 0.8372 0.7500 0.0482
O ×4 at 0.7271 0.9619 0.3436
O ×4 at 0.3012 0.0490 0.1745
Volume 135.9 Å³ per formula unit, formation energy -677 kcal/mol

MnW3P6O24
Space group P1 (No. 1), 34 atoms in the conventional cell
Cell: a = 8.500 Å, b = 8.535 Å, c = 8.824 Å, α = 118.70 °, β = 90.15 °, γ = 119.82 °
Mn ×1 at 0.8586 0.7223 0.5844
P ×1 at 0.0367 0.5075 0.2562
P ×1 at 0.4743 0.2187 0.2568
P ×1 at 0.7494 0.7804 0.2501
P ×1 at 0.2548 0.2242 0.7497
P ×1 at 0.5242 0.7800 0.7439
P ×1 at 0.9655 0.4941 0.7500
W ×1 at 0.1459 0.2903 0.4292
W ×1 at 0.3587 0.7171 0.0743
W ×1 at 0.6426 0.2825 0.9229
O ×1 at 0.1123 0.5831 0.9238
O ×1 at 0.3332 0.4514 0.9253
O ×1 at 0.0271 0.3310 0.2711
O ×1 at 0.4591 0.7969 0.9151
O ×1 at 0.2271 0.6167 0.2142
O ×1 at 0.0305 0.6763 0.4129
O ×1 at 0.3065 0.2476 0.2905
O ×1 at 0.3861 0.9843 0.2137
O ×1 at 0.5958 0.8236 0.2109
O ×1 at 0.2657 0.2504 0.5904
O ×1 at 0.0676 0.0602 0.7386
O ×1 at 0.3417 0.6062 0.5774
O ×1 at 0.6486 0.3755 0.4147
O ×1 at 0.9399 0.9781 0.2859
O ×1 at 0.7246 0.7495 0.4011
O ×1 at 0.4151 0.1916 0.7781
O ×1 at 0.5909 0.9962 0.7684
O ×1 at 0.6731 0.7385 0.7386
O ×1 at 0.0014 0.3409 0.5870
O ×1 at 0.7724 0.3425 0.7555
O ×1 at 0.4967 0.2065 0.0815
O ×1 at 0.9923 0.6726 0.7411
O ×1 at 0.7109 0.5847 0.0685
O ×1 at 0.8708 0.3786 0.0784
Volume 462.0 Å³ per formula unit, formation energy -1807 kcal/mol

MnWP2O8
Space group P2_1/m (No. 11), 24 atoms in the conventional cell
Cell: a = 4.877 Å, b = 5.890 Å, c = 10.001 Å, β = 92.29 °
Mn ×2 at 0.4268 0.2500 0.7761
P ×2 at 0.1118 0.7500 0.4178
P ×2 at 0.6382 0.2500 0.0945
W ×2 at 0.0753 0.2500 0.2829
O ×2 at 0.7988 0.2500 0.4353
O ×2 at 0.8069 0.7500 0.3988
O ×2 at 0.3406 0.2500 0.1317
O ×2 at 0.3331 0.7500 0.0528
O ×4 at 0.2449 0.9560 0.3429
O ×4 at 0.7988 0.0518 0.1687
Volume 143.5 Å³ per formula unit, formation energy -625 kcal/mol